Relaxed crystal structures (computed, from a machine-learned potential, ±0.05 eV per atom)

Na18Zn4Ta8Si15S3O72
Space group P1 (No. 1), 120 atoms in the conventional cell
Cell: a = 8.913 Å, b = 8.926 Å, c = 21.900 Å, α = 89.83 °, β = 90.00 °, γ = 60.11 °
Na: neighbours 6 to 8 O at 2.21–3.04 Å
Ta: neighbours 6 O at 1.85–2.26 Å
Zn: neighbours 4 to 6 O at 1.93–2.24 Å
Si: neighbours 4 O at 1.56–1.70 Å
S: neighbours 4 O at 1.44–1.51 Å
O: neighbours 0 to 1 Si at 1.56–1.70 Å, 0 to 1 Zn at 1.93–2.24 Å, 0 to 3 Na at 2.21–3.04 Å, 0 to 1 S at 1.44–1.51 Å, 0 to 1 Ta at 1.85–2.26 Å
Volume 1510.6 Å³ per formula unit, formation energy -320.93 eV per formula unit

---

ScRh2Si
Space group Fm-3m (No. 225), 16 atoms in the conventional cell
Cell: a = 6.097 Å
Sc ×4 at 0.5000 0.0000 0.0000
Si ×4 at 0.5000 0.5000 0.0000
Rh ×8 at 0.7500 0.2500 0.7500
Volume 56.7 Å³ per formula unit, formation energy -3.79 eV per formula unit

---

Relaxed crystal structure (±0.03 eV per atom)

### LiCoB2O5
Space group C2/c (No. 15), 72 atoms in the conventional cell
Cell: a = 10.184 Å, b = 10.081 Å, c = 9.369 Å, β = 120.45 °
Li ×4 at 0.0000 0.8272 0.2500; neighbours 4 O at 1.98 Å
Li ×4 at 0.0000 0.4002 0.2500; neighbours 4 O at 1.94–1.98 Å
Co ×8 at 0.6964 0.6646 0.1449; neighbours 4 O at 1.82–1.89 Å
B ×8 at 0.7313 0.4907 0.3970; neighbours 3 O at 1.35–1.40 Å
B ×8 at 0.9371 0.6599 0.4763; neighbours 3 O at 1.35–1.41 Å
O ×8 at 0.6881 0.3843 0.4535; neighbours 1 B at 1.36 Å, 1 Co at 1.82 Å, 1 Li at 1.98 Å
O ×8 at 0.6520 0.5197 0.2343; neighbours 1 B at 1.35 Å, 1 Co at 1.85 Å
O ×8 at 0.8933 0.7031 0.3226; neighbours 1 B at 1.35 Å, 1 Co at 1.89 Å, 1 Li at 1.99 Å
O ×8 at 0.9381 0.2970 0.3814; neighbours 1 B at 1.37 Å, 1 Co at 1.84 Å, 1 Li at 1.94 Å
O ×8 at 0.8582 0.4367 0.0123; neighbours 2 B at 1.40 Å, 1 Li at 1.98 Å
Volume 103.6 Å³ per formula unit, formation energy -19.57 eV per formula unit